Lowest-energy products of mixtures of solids, 0 K (calculated, machine-learned potential)

ZnSe + W: no products of lower energy found
4 Na2O + 3 MoO2 -> Mo + 2 Na4MoO5   -124 ± 10 kcal/mol
MoS2 + Pt: no products of lower energy found
HF + RhF3: no products of lower energy found
SiCl4 + OsCl4: no products of lower energy found
Pm2Se3 + H2Se -> H2 + 2 PmSe2   -9 ± 10 kcal/mol
TlBr3 + LuBr3: no products of lower energy found
12 P2S5 + 20 U -> 14 P + 15 US2 + 5 UP2S6   -2370 ± 80 kcal/mol
3 IrS2 + 9 PbS2 -> 7 S + Ir3S8 + 9 PbS   -22 ± 30 kcal/mol
Al2Te3 + GeTe: no products of lower energy found